Relaxed crystal structure (calculated, ±0.05 eV/atom)

LiTb5Sn3
Space group P6_3/mcm (No. 193), 18 atoms in the conventional cell
Cell: a = 9.173 Å, c = 6.445 Å
Li ×2 at 0.0000 0.0000 0.0000; neighbours 6 Tb at 3.13 Å
Tb ×6 at 0.7077 0.0000 0.7500; neighbours 5 Sn at 3.07–3.29 Å, 2 Li at 3.13 Å, 10 Tb at 3.64–4.65 Å
Tb ×4 at 0.3333 0.6667 0.0000; neighbours 8 Tb at 3.22–3.64 Å, 6 Sn at 3.34 Å
Sn ×6 at 0.3652 0.0000 0.7500; neighbours 9 Tb at 3.07–3.34 Å
Volume 234.8 Å³ per formula unit, formation energy -0.719 eV/atom
Same arrangement of atoms: Ce5CuSn3

---

Relaxed crystal structures (±0.05 eV per atom)

### LiTbSn2
Space group Cmcm (No. 63), 16 atoms in the conventional cell
Cell: a = 4.355 Å, b = 18.789 Å, c = 4.394 Å
Li ×4 at 0.5000 0.6741 0.7500; neighbours 5 Sn at 2.43–2.61 Å, 4 Tb at 3.34 Å
Tb ×4 at 0.5000 0.8930 0.7500; neighbours 10 Sn at 3.31–3.59 Å, 4 Li at 3.34 Å, 6 Tb at 4.35–4.58 Å
Sn ×4 at 0.5000 0.5448 0.7500; neighbours 1 Li at 2.43 Å, 2 Sn at 2.77 Å, 6 Tb at 3.31–3.59 Å
Sn ×4 at 0.0000 0.7509 0.7500; neighbours 4 Li at 2.61 Å, 4 Sn at 3.09 Å, 4 Tb at 3.45–3.48 Å
Volume 89.9 Å³ per formula unit, formation energy -2.24 eV per formula unit

### Li3Tb4ZnSn8
Space group Pm (No. 6), 16 atoms in the conventional cell
Cell: a = 4.461 Å, b = 4.349 Å, c = 18.950 Å, β = 92.83 °
Li ×1 at 0.4805 0.0000 0.3265; neighbours 5 Sn at 2.46–2.65 Å, 5 Tb at 3.28–3.91 Å
Li ×1 at 0.5157 0.5000 0.6720; neighbours 5 Sn at 2.47–2.65 Å, 5 Tb at 3.29–3.98 Å
Li ×1 at 0.9624 0.5000 0.1703; neighbours 5 Sn at 2.54–2.71 Å, 4 Tb at 3.21–3.31 Å
Tb ×1 at 0.9667 0.0000 0.6013; neighbours 10 Sn at 3.22–3.90 Å, 4 Li at 3.29–3.49 Å, 6 Tb at 4.35–4.55 Å
Tb ×1 at 0.4353 0.0000 0.1197; neighbours 9 Sn at 3.07–3.61 Å, 5 Li at 3.21–3.91 Å, 4 Tb at 4.35–4.46 Å
Tb ×1 at 0.5781 0.5000 0.8820; neighbours 4 Zn at 3.12–3.35 Å, 9 Sn at 3.16–3.71 Å, 1 Li at 3.98 Å, 4 Tb at 4.35–4.46 Å
Tb ×1 at 0.0182 0.5000 0.3912; neighbours 10 Sn at 3.28–3.99 Å, 4 Li at 3.28–3.42 Å, 6 Tb at 4.35–4.55 Å
Zn ×1 at 0.0297 0.0000 0.8363; neighbours 5 Sn at 2.53–2.81 Å, 4 Tb at 3.12–3.35 Å
Sn ×1 at 0.5179 0.0000 0.7483; neighbours 2 Li at 2.61 Å, 2 Zn at 2.76–2.81 Å, 4 Sn at 3.08–3.15 Å, 4 Tb at 3.34–3.62 Å
Sn ×1 at 0.9686 0.0000 0.2523; neighbours 4 Li at 2.62–2.67 Å, 4 Sn at 3.09–3.14 Å, 4 Tb at 3.34–3.41 Å
Sn ×1 at 0.0292 0.5000 0.7469; neighbours 2 Li at 2.63–2.65 Å, 2 Zn at 2.76 Å, 4 Sn at 3.08–3.15 Å, 4 Tb at 3.33–3.51 Å
Sn ×1 at 0.4775 0.5000 0.2509; neighbours 4 Li at 2.60–2.71 Å, 4 Sn at 3.09–3.14 Å, 4 Tb at 3.30–3.50 Å
Sn ×1 at 0.1630 0.0000 0.9677; neighbours 1 Zn at 2.53 Å, 2 Sn at 2.87 Å, 5 Tb at 3.07–3.71 Å
Sn ×1 at 0.5560 0.0000 0.4559; neighbours 1 Li at 2.46 Å, 2 Sn at 2.80 Å, 6 Tb at 3.23–3.90 Å
Sn ×1 at 0.4246 0.5000 0.5422; neighbours 1 Li at 2.47 Å, 2 Sn at 2.80 Å, 6 Tb at 3.22–3.99 Å
Sn ×1 at 0.8767 0.5000 0.0366; neighbours 1 Li at 2.54 Å, 2 Sn at 2.87 Å, 5 Tb at 3.16–3.61 Å
Volume 367.2 Å³ per formula unit, formation energy -8.24 eV per formula unit

### Li2TlSn
Space group Fm-3m (No. 225), 16 atoms in the conventional cell
Cell: a = 6.768 Å
Li ×8 at 0.7500 0.2500 0.2500; neighbours 4 Sn at 2.93 Å, 4 Tl at 2.93 Å
Tl ×4 at 0.0000 0.0000 0.5000; neighbours 8 Li at 2.93 Å, 6 Sn at 3.38 Å
Sn ×4 at 0.0000 0.0000 0.0000; neighbours 8 Li at 2.93 Å, 6 Tl at 3.38 Å
Volume 77.5 Å³ per formula unit, formation energy -1.20 eV per formula unit

### LiTmSn
Space group P6_3mc (No. 186), 24 atoms in the conventional cell
Cell: a = 9.195 Å, c = 7.184 Å
Li ×6 at 0.6665 0.8332 0.2126; neighbours 4 Sn at 2.66–3.18 Å, 6 Tm at 3.06–3.37 Å
Li ×2 at 0.6667 0.3333 0.3222; neighbours 4 Sn at 2.68–3.00 Å, 6 Tm at 3.13–3.35 Å
Tm ×2 at 0.0000 0.0000 0.5011; neighbours 6 Li at 3.06–3.37 Å, 6 Sn at 3.13–3.28 Å, 8 Tm at 3.59–4.60 Å
Tm ×6 at 0.4884 0.9768 0.5061; neighbours 6 Sn at 3.12–3.30 Å, 6 Li at 3.13–3.35 Å, 6 Tm at 3.61–4.60 Å
Sn ×6 at 0.8333 0.6666 0.2697; neighbours 4 Li at 2.68–3.18 Å, 6 Tm at 3.13–3.28 Å
Sn ×2 at 0.3333 0.6667 0.2400; neighbours 4 Li at 2.66–3.00 Å, 6 Tm at 3.12–3.30 Å
Volume 65.8 Å³ per formula unit, formation energy -2.20 eV per formula unit

### Li22V7Sn7
Space group P3m1 (No. 156), 36 atoms in the conventional cell
Cell: a = 4.553 Å, c = 34.421 Å
Li ×1 at 0.0000 0.0000 0.5273; neighbours 7 Li at 2.71–3.15 Å, 4 Sn at 2.79 Å
Li ×1 at 0.0000 0.0000 0.0258; neighbours 7 Li at 2.71–3.18 Å, 3 Sn at 2.78 Å, 1 V at 3.00 Å
Li ×1 at 0.3333 0.6667 0.9741; neighbours 7 Li at 2.71–3.18 Å, 3 Sn at 2.78 Å, 1 V at 3.00 Å
Li ×1 at 0.3333 0.6667 0.4767; neighbours 3 Sn at 2.75 Å, 7 Li at 2.79–3.15 Å, 1 V at 3.05 Å
Li ×1 at 0.6667 0.3333 0.6627; neighbours 5 Li at 2.74–2.87 Å, 6 Sn at 2.83–3.22 Å, 3 V at 3.45 Å
Li ×1 at 0.6667 0.3333 0.1676; neighbours 5 Li at 2.76–3.00 Å, 3 Sn at 2.78 Å, 6 V at 3.23–3.35 Å
Li ×1 at 0.6667 0.3333 0.8312; neighbours 5 Li at 2.77–3.03 Å, 3 Sn at 2.77 Å, 6 V at 3.25–3.32 Å
Li ×1 at 0.6667 0.3333 0.3333; neighbours 5 Li at 2.76–3.00 Å, 3 Sn at 2.79 Å, 6 V at 3.23–3.35 Å
Li ×1 at 0.0000 0.0000 0.8566; neighbours 4 Li at 2.77–3.12 Å, 4 V at 2.83–2.90 Å, 3 Sn at 3.16 Å
Li ×1 at 0.0000 0.0000 0.3577; neighbours 4 Li at 2.76–3.13 Å, 4 V at 2.83–2.92 Å, 3 Sn at 3.16 Å
Li ×1 at 0.3333 0.6667 0.6407; neighbours 4 Li at 2.74–2.85 Å, 6 Sn at 2.85–3.20 Å, 1 V at 2.99 Å
Li ×1 at 0.3333 0.6667 0.1433; neighbours 4 Li at 2.76–3.11 Å, 4 V at 2.83–2.91 Å, 3 Sn at 3.16 Å
Li ×1 at 0.6667 0.3333 0.7461; neighbours 6 V at 2.71–2.78 Å, 2 Li at 2.87–2.93 Å, 3 Sn at 3.19 Å
Li ×1 at 0.6667 0.3333 0.2505; neighbours 6 V at 2.74 Å, 2 Li at 2.85 Å, 6 Sn at 3.26 Å
Li ×1 at 0.0000 0.0000 0.9471; neighbours 8 Li at 2.71–3.12 Å, 3 Sn at 3.20 Å, 3 V at 3.35 Å
Li ×1 at 0.0000 0.0000 0.4486; neighbours 8 Li at 2.71–3.13 Å, 3 Sn at 3.17 Å, 3 V at 3.36 Å
Li ×1 at 0.3333 0.6667 0.5579; neighbours 8 Li at 2.76–2.85 Å, 6 Sn at 3.15–3.29 Å
Li ×1 at 0.3333 0.6667 0.0528; neighbours 8 Li at 2.71–3.11 Å, 3 Sn at 3.20 Å, 3 V at 3.35 Å
Li ×1 at 0.6667 0.3333 0.5819; neighbours 4 Li at 2.76–2.78 Å, 4 Sn at 2.78–2.81 Å
Li ×1 at 0.6667 0.3333 0.0804; neighbours 1 Sn at 2.77 Å, 4 Li at 2.80–3.00 Å, 3 V at 2.86 Å
Li ×1 at 0.6667 0.3333 0.9194; neighbours 1 Sn at 2.77 Å, 4 Li at 2.80–3.03 Å, 3 V at 2.86 Å
Li ×1 at 0.6667 0.3333 0.4205; neighbours 1 Sn at 2.75 Å, 4 Li at 2.80–3.00 Å, 3 V at 2.86 Å
V ×1 at 0.0000 0.0000 0.7723; neighbours 4 Sn at 2.71–2.87 Å, 7 Li at 2.78–3.32 Å, 3 V at 3.05 Å
V ×1 at 0.0000 0.0000 0.2730; neighbours 4 Sn at 2.71–2.87 Å, 7 Li at 2.74–3.35 Å, 3 V at 3.05 Å
V ×1 at 0.3333 0.6667 0.7276; neighbours 4 Sn at 2.69–2.88 Å, 7 Li at 2.71–3.45 Å, 3 V at 3.05 Å
V ×1 at 0.3333 0.6667 0.2279; neighbours 4 Sn at 2.71–2.87 Å, 7 Li at 2.74–3.35 Å, 3 V at 3.05 Å
V ×1 at 0.0000 0.0000 0.1130; neighbours 1 Sn at 2.80 Å, 13 Li at 2.83–3.35 Å
V ×1 at 0.3333 0.6667 0.8869; neighbours 1 Sn at 2.79 Å, 13 Li at 2.83–3.35 Å
V ×1 at 0.3333 0.6667 0.3880; neighbours 1 Sn at 2.80 Å, 13 Li at 2.83–3.36 Å
Sn ×1 at 0.6667 0.3333 0.9999; neighbours 14 Li at 2.77–3.20 Å
Sn ×1 at 0.6667 0.3333 0.5003; neighbours 14 Li at 2.75–3.29 Å
Sn ×1 at 0.0000 0.0000 0.6935; neighbours 4 V at 2.71–2.88 Å, 9 Li at 2.83–3.20 Å, 1 Sn at 2.93 Å
Sn ×1 at 0.0000 0.0000 0.1943; neighbours 5 V at 2.71–2.87 Å, 9 Li at 2.78–3.26 Å
Sn ×1 at 0.3333 0.6667 0.8059; neighbours 5 V at 2.69–2.87 Å, 6 Li at 2.77–3.16 Å
Sn ×1 at 0.3333 0.6667 0.3066; neighbours 5 V at 2.71–2.87 Å, 9 Li at 2.79–3.26 Å
Sn ×1 at 0.0000 0.0000 0.6085; neighbours 13 Li at 2.78–3.22 Å, 1 Sn at 2.93 Å
Volume 618.1 Å³ per formula unit, formation energy 0.33 eV per formula unit

### LiYSn
Space group P6_3mc (No. 186), 24 atoms in the conventional cell
Cell: a = 9.250 Å, c = 7.302 Å
Li ×6 at 0.8333 0.6665 0.6972; neighbours 4 Sn at 2.68–3.23 Å, 6 Y at 3.09–3.40 Å
Li ×2 at 0.6667 0.3333 0.3085; neighbours 4 Sn at 2.70–3.03 Å, 6 Y at 3.16–3.39 Å
Y ×6 at 0.4876 0.9752 0.4906; neighbours 6 Sn at 3.15–3.33 Å, 6 Li at 3.16–3.39 Å, 6 Y at 3.67–4.63 Å
Y ×2 at 0.0000 0.0000 0.4856; neighbours 6 Li at 3.09–3.40 Å, 6 Sn at 3.16–3.32 Å, 8 Y at 3.65–4.63 Å
Sn ×6 at 0.8333 0.6665 0.2549; neighbours 4 Li at 2.70–3.23 Å, 6 Y at 3.16–3.32 Å
Sn ×2 at 0.6667 0.3333 0.7231; neighbours 4 Li at 2.68–3.03 Å, 6 Y at 3.15–3.33 Å
Volume 67.6 Å³ per formula unit, formation energy -2.33 eV per formula unit